Mixtures of solids and their lowest-energy products at 0 K (computed, from a machine-learned potential)

As2Te3 + La2Te3 = 2 As + 2 LaTe3   -0.67 ± 0.4 eV
FeBr2 + EuBr3: no products of lower energy found
2 CeCl3 + 3 Sm = 2 Ce + 3 SmCl2   -2.99 ± 0.2 eV
Co2S3 + SnS2: no products of lower energy found

* * *

2 Re2O7 + 2 MnO2 ⟶ O2 + 2 MnRe2O8   -0.24 ± 0.5 eV
OsBr4 + HoBr3: no products of lower energy found
Nd2Se3 + Ru: no products of lower energy found
Tm2S3 + Sn: no products of lower energy found
BeO + K: no products of lower energy found
Ho2Te3 + K2Te: no products of lower energy found